## Polymorphs of Sn3O4 (calculated, machine-learned potential, ±5 kJ/mol)

a) P-1, 132.1 Å³ per formula unit, relative energy 0.0 kJ/mol; a = 7.144 Å, b = 7.586 Å, c = 9.884 Å, α = 93.1 °, β = 97.1 °, γ = 95.2 °
   Sn: 3 to 5 O at 1.91–2.89 Å, 0 to 1 Sn at 2.74–2.81 Å
   O: 2 to 4 Sn at 1.91–2.89 Å
b) Pmmm, 120.1 Å³ per formula unit, relative energy 42.9 kJ/mol; a = 2.983 Å, b = 5.746 Å, c = 7.008 Å
   Sn: 4 O at 2.05–2.20 Å, 0 to 1 Sn at 2.81 Å
   O: 3 Sn at 2.05–2.20 Å

## Lowest-energy products of mixtures of solids, 0 K

SnO2 + HfO2: no products of lower energy found
MgBr2 + GaBr3: no products of lower energy found
17 BeS + 19 Hf → Be17Hf2 + 17 HfS   -18.40 ± 1.4 eV
CoF2 + Cu: no products of lower energy found

## Crystal structures (±1.2 kcal/mol per atom)

LiSnP3O9
Space group P2_12_12_1 (No. 19), 56 atoms in the conventional cell
Cell: a = 5.707 Å, b = 10.612 Å, c = 11.447 Å
Li ×4 at 0.4183 0.0589 0.6417
Sn ×4 at 0.5842 0.8817 0.8931
P ×4 at 0.1461 0.3437 0.8745
P ×4 at 0.5900 0.8040 0.2035
P ×4 at 0.1406 0.0686 0.8860
O ×4 at 0.6211 0.3148 0.3720
O ×4 at 0.4187 0.4138 0.1997
O ×4 at 0.8262 0.7076 0.5655
O ×4 at 0.1529 0.9689 0.3121
O ×4 at 0.0660 0.8179 0.7154
O ×4 at 0.9330 0.9340 0.5374
O ×4 at 0.1385 0.6265 0.3047
O ×4 at 0.0711 0.9801 0.9784
O ×4 at 0.6717 0.1978 0.6510
Volume 173.3 Å³ per formula unit, formation energy -756 kcal/mol

RbInAs2O7
Space group P-1 (No. 2), 44 atoms in the conventional cell
Cell: a = 7.805 Å, b = 8.625 Å, c = 10.443 Å, α = 88.70 °, β = 89.91 °, γ = 74.34 °
Rb ×2 at 0.6909 0.9444 0.8124
Rb ×2 at 0.3406 0.5393 0.3187
In ×2 at 0.2666 0.7693 0.8985
In ×2 at 0.7370 0.7380 0.4059
As ×2 at 0.9502 0.7973 0.1328
As ×2 at 0.3427 0.8521 0.5719
As ×2 at 0.6293 0.6681 0.1008
As ×2 at 0.9314 0.3262 0.3585
O ×2 at 0.8390 0.2582 0.9165
O ×2 at 0.8634 0.1862 0.4554
O ×2 at 0.9543 0.7680 0.2915
O ×2 at 0.3097 0.0361 0.5102
O ×2 at 0.8740 0.6619 0.5860
O ×2 at 0.4209 0.2249 0.7662
O ×2 at 0.5084 0.2838 0.5099
O ×2 at 0.3930 0.8265 0.7271
O ×2 at 0.9551 0.2524 0.2109
O ×2 at 0.8330 0.9740 0.0739
O ×2 at 0.2335 0.5082 0.6276
O ×2 at 0.6076 0.4838 0.1171
O ×2 at 0.1479 0.3439 0.9340
O ×2 at 0.4878 0.2222 0.0189
Volume 169.2 Å³ per formula unit, formation energy -454 kcal/mol

Ce3Al4Si6
Space group P-3m1 (No. 164), 13 atoms in the conventional cell
Cell: a = 4.154 Å, c = 18.014 Å
Ce ×2 at 0.0000 0.0000 0.8892
Ce ×1 at 0.0000 0.0000 0.5000
Al ×2 at 0.3333 0.6667 0.2550
Al ×2 at 0.3333 0.6667 0.6403
Si ×2 at 0.3333 0.6667 0.0028
Si ×2 at 0.6667 0.3333 0.2182
Si ×2 at 0.6667 0.3333 0.6032
Volume 269.2 Å³ per formula unit, formation energy -154 kcal/mol
Same arrangement of atoms: Pr3Al4Si6

RbIn4
Space group I4/mmm (No. 139), 10 atoms in the conventional cell
Cell: a = 4.859 Å, c = 12.526 Å
Rb ×2 at 0.5000 0.5000 0.5000
In ×4 at 0.0000 0.0000 0.3865
In ×4 at 0.0000 0.5000 0.2500
Volume 147.8 Å³ per formula unit, formation energy -20 kcal/mol
Same arrangement of atoms: PrAl4, NdAl4, YbGa4, KIn4

Cs3YF6
Space group Fm-3m (No. 225), 40 atoms in the conventional cell
Cell: a = 9.848 Å
Cs ×8 at 0.2500 0.2500 0.2500
Cs ×4 at 0.5000 0.5000 0.0000
Y ×4 at 0.0000 0.0000 0.5000
F ×24 at 0.2186 0.5000 0.0000
Volume 238.8 Å³ per formula unit, formation energy -817 kcal/mol
Same arrangement of atoms: Rb3AsI6, Cs3CoF6, Cs3ScF6, Rb3CrF6

RbLiCu2H3S2O10
Space group P1 (No. 1), 19 atoms in the conventional cell
Cell: a = 5.541 Å, b = 6.047 Å, c = 7.726 Å, α = 101.42 °, β = 101.12 °, γ = 116.44 °
Rb ×1 at 0.0397 0.5515 0.5170
Li ×1 at 0.6955 0.9219 0.2799
Cu ×1 at 0.9942 0.5190 0.9885
Cu ×1 at 0.4449 0.0743 0.9596
H ×1 at 0.5311 0.3657 0.7709
H ×1 at 0.3319 0.4544 0.1703
H ×1 at 0.4686 0.5213 0.0089
S ×1 at 0.8126 0.9687 0.7207
S ×1 at 0.2490 0.0536 0.3079
O ×1 at 0.5672 0.8728 0.7887
O ×1 at 0.9585 0.2599 0.7717
O ×1 at 0.4941 0.1220 0.2340
O ×1 at 0.0481 0.7653 0.2247
O ×1 at 0.6099 0.4235 0.9052
O ×1 at 0.3802 0.5815 0.1036
O ×1 at 0.0115 0.8914 0.8047
O ×1 at 0.0908 0.1818 0.2476
O ×1 at 0.7183 0.8581 0.5167
O ×1 at 0.3513 0.1262 0.5084
Volume 215.2 Å³ per formula unit, formation energy -654 kcal/mol

## Polymorphs of SnP (±1.3 kJ/mol)

a) I4mm, 43.4 Å³ per formula unit, relative energy 0.0 kJ/mol; a = 3.811 Å, c = 5.975 Å
   Sn (0.500, 0.500, 0.497): 5 P at 2.59–2.72 Å
   P (0.000, 0.000, 0.431): 5 Sn at 2.59–2.72 Å

b) Fm-3m, 41.7 Å³ per formula unit, relative energy 1.0 kJ/mol; a = 5.505 Å
   Sn (0.500, 0.000, 0.000): 6 P at 2.75 Å
   P (0.500, 0.500, 0.000): 6 Sn at 2.75 Å

c) P-3m1, 49.2 Å³ per formula unit, relative energy 7.7 kJ/mol; a = 4.072 Å, c = 6.850 Å
   Sn (0.333, 0.667, 0.665): 3 P at 2.64 Å, 3 Sn at 3.26 Å
   P (0.000, 0.000, 0.841): 1 P at 2.18 Å, 3 Sn at 2.64 Å

## Crystal structures (±0.05 eV/atom)

Sn3P
Space group P2_1 (No. 4), 8 atoms in the conventional cell
Cell: a = 5.936 Å, b = 5.870 Å, c = 6.455 Å, β = 116.99 °
Sn ×2 at 0.8188 0.2600 0.7675
Sn ×2 at 0.6122 0.2107 0.2361
Sn ×2 at 0.1371 0.2611 0.3009
P ×2 at 0.6178 0.7681 0.2235
Volume 100.2 Å³ per formula unit, formation energy 0.050 eV/atom

---

LaNi2As2
Space group I4/mmm (No. 139), 10 atoms in the conventional cell
Cell: a = 4.125 Å, c = 9.977 Å
La ×2 at 0.5000 0.5000 0.5000
Ni ×4 at 0.5000 0.0000 0.2500
As ×4 at 0.5000 0.5000 0.1336
Volume 84.9 Å³ per formula unit, formation energy −0.950 eV/atom
Same arrangement of atoms: LaRu2As2, YNi2Si2, HoRu2Si2, YFe2Si2

---

LiCaGe2
Space group Pnma (No. 62), 16 atoms in the conventional cell
Cell: a = 7.976 Å, b = 3.894 Å, c = 10.706 Å
Li ×4 at 0.9942 0.7500 0.3885
Ca ×4 at 0.8650 0.2500 0.1364
Ge ×4 at 0.2281 0.7500 0.5627
Ge ×4 at 0.1601 0.7500 0.1787
Volume 83.1 Å³ per formula unit, formation energy −0.514 eV/atom

## Polymorphs of SnP4O12 (±11 kJ/mol)

A) C2/c, 214.2 Å³ per formula unit, energy above the lowest 0.0 kJ/mol; a = 12.008 Å, b = 8.233 Å, c = 10.104 Å, β = 120.9 °
   Sn: 6 O at 1.98–2.04 Å
   P: 4 O at 1.45–1.61 Å
   O: 1 to 2 P at 1.45–1.61 Å, 0 to 1 Sn at 1.98–2.04 Å
B) C2/c, 197.1 Å³ per formula unit, energy above the lowest 23.6 kJ/mol; a = 15.359 Å, b = 7.033 Å, c = 8.838 Å, β = 124.3 °
   Sn: 8 O at 2.07–2.27 Å
   P: 4 O at 1.46–1.59 Å
   O: 1 to 2 P at 1.46–1.59 Å, 0 to 1 Sn at 2.07–2.27 Å
C) C2/c, 212.0 Å³ per formula unit, energy above the lowest 28.5 kJ/mol; a = 11.695 Å, b = 8.295 Å, c = 9.854 Å, β = 117.5 °
   Sn: 6 O at 2.00–2.04 Å
   P: 4 O at 1.44–1.63 Å
   O: 1 to 2 P at 1.44–1.63 Å, 0 to 1 Sn at 2.00–2.04 Å
D) Pbcn, 230.5 Å³ per formula unit, energy above the lowest 3.2 kJ/mol; a = 13.143 Å, b = 7.747 Å, c = 9.054 Å
   Sn: 6 O at 1.98–2.06 Å
   P: 4 O at 1.44–1.62 Å
   O: 1 to 2 P at 1.44–1.62 Å, 0 to 1 Sn at 1.98–2.06 Å

## Polymorphs of LiSnPO4 (±7 meV/atom)

1) P31c, 88.6 Å³ per formula unit, energy above the lowest 42 meV/atom; a = 7.790 Å, c = 10.114 Å
   Li: 4 O at 1.98–2.12 Å
   Sn: 5 O at 2.18–2.61 Å
   P: 4 O at 1.53–1.55 Å
   O: 1 P at 1.53–1.55 Å, 0 to 3 Li at 1.98–2.12 Å, 0 to 3 Sn at 2.18–2.61 Å

2) Pna2_1, 102.8 Å³ per formula unit, energy above the lowest 4 meV/atom; a = 32.033 Å, b = 7.908 Å, c = 4.868 Å
   Li: 4 O at 1.84–2.04 Å
   Sn: 4 O at 2.12–2.93 Å
   P: 4 O at 1.49–1.56 Å
   O: 1 P at 1.49–1.56 Å, 1 Li at 1.84–2.04 Å, 1 Sn at 2.12–2.93 Å

3) Pna2_1, 90.6 Å³ per formula unit, energy above the lowest 0 meV/atom; a = 8.099 Å, b = 18.293 Å, c = 4.894 Å
   Li: 4 O at 1.89–1.98 Å
   Sn: 3 to 6 O at 2.14–2.89 Å
   P: 4 O at 1.50–1.58 Å
   O: 1 P at 1.50–1.58 Å, 0 to 2 Li at 1.89–1.98 Å, 0 to 2 Sn at 2.14–2.89 Å

4) P-1, 91.8 Å³ per formula unit, energy above the lowest 34 meV/atom; a = 5.350 Å, b = 7.264 Å, c = 10.182 Å, α = 72.0 °, β = 81.0 °, γ = 78.8 °
   Li: 3 to 4 O at 1.83–2.30 Å
   Sn: 4 to 6 O at 2.08–2.94 Å
   P: 4 O at 1.51–1.57 Å
   O: 1 P at 1.51–1.57 Å, 0 to 2 Sn at 2.08–2.94 Å, 0 to 2 Li at 1.83–2.30 Å

5) Pnma, 95.5 Å³ per formula unit, energy above the lowest 62 meV/atom; a = 7.073 Å, b = 5.346 Å, c = 10.101 Å
   Li: 3 O at 1.84–1.93 Å
   Sn: 5 O at 2.10–2.80 Å
   P: 4 O at 1.51–1.56 Å
   O: 1 P at 1.51–1.56 Å, 1 to 2 Sn at 2.10–2.80 Å, 0 to 1 Li at 1.84–1.93 Å

6) P2_1/c, 90.9 Å³ per formula unit, energy above the lowest 59 meV/atom; a = 9.422 Å, b = 7.094 Å, c = 18.817 Å, β = 119.8 °
   Li: 3 to 4 O at 1.84–2.10 Å
   Sn: 4 to 5 O at 2.10–2.90 Å
   P: 4 O at 1.51–1.58 Å
   O: 1 P at 1.51–1.58 Å, 0 to 2 Sn at 2.10–2.90 Å, 0 to 2 Li at 1.84–2.10 Å

## Polymorphs of Li3Sn3P4O16

1) P2_1, 338.1 Å³ per formula unit, energy above the lowest 51 meV/atom; a = 6.229 Å, b = 13.102 Å, c = 8.536 Å, β = 103.9 °
   Li: 4 O at 1.88–2.37 Å
   Sn: 5 O at 1.96–2.93 Å
   P: 4 O at 1.48–1.59 Å
   O: 1 P at 1.48–1.59 Å, 0 to 2 Li at 1.88–2.37 Å, 0 to 2 Sn at 1.96–2.93 Å

2) P1, 326.7 Å³ per formula unit, energy above the lowest 0 meV/atom; a = 8.208 Å, b = 8.950 Å, c = 13.365 Å, α = 87.8 °, β = 88.2 °, γ = 88.2 °
   Li: 3 to 5 O at 1.81–2.40 Å
   Sn: 3 to 7 O at 1.99–2.84 Å
   P: 4 O at 1.48–1.58 Å
   O: 1 P at 1.48–1.58 Å, 0 to 2 Sn at 1.99–2.84 Å, 0 to 2 Li at 1.81–2.40 Å

3) P2_1, 321.3 Å³ per formula unit, energy above the lowest 21 meV/atom; a = 7.235 Å, b = 8.300 Å, c = 10.714 Å, β = 92.9 °
   Li: 4 to 5 O at 1.81–2.32 Å
   Sn: 4 to 6 O at 1.99–2.85 Å
   P: 4 O at 1.48–1.56 Å
   O: 1 P at 1.48–1.56 Å, 0 to 2 Sn at 1.99–2.85 Å, 0 to 2 Li at 1.81–2.32 Å